Relaxed crystal structure (computed, ±0.03 eV/atom)

### Bi12Cl5O16
Space group P1 (No. 1), 33 atoms in the conventional cell
Cell: a = 3.937 Å, b = 9.769 Å, c = 14.995 Å, α = 92.34 °, β = 97.45 °, γ = 90.06 °
Bi ×1 at 0.9384 0.0605 0.8748
Bi ×1 at 0.6488 0.0985 0.2992
Bi ×1 at 0.8259 0.2106 0.6408
Bi ×1 at 0.5305 0.2509 0.0590
Bi ×1 at 0.4114 0.3864 0.8182
Bi ×1 at 0.7074 0.4400 0.4068
Bi ×1 at 0.3002 0.5556 0.5941
Bi ×1 at 0.5854 0.6168 0.1836
Bi ×1 at 0.4696 0.7521 0.9401
Bi ×1 at 0.1418 0.7822 0.3619
Bi ×1 at 0.3502 0.8983 0.6976
Bi ×1 at 0.0595 0.9444 0.1184
Cl ×1 at 0.2269 0.1807 0.4555
Cl ×1 at 0.1189 0.3699 0.2301
Cl ×1 at 0.0008 0.5024 0.0029
Cl ×1 at 0.8890 0.6377 0.7745
Cl ×1 at 0.7748 0.8090 0.5390
O ×1 at 0.8684 0.9823 0.7332
O ×1 at 0.5713 0.0634 0.1423
O ×1 at 0.3370 0.1053 0.6687
O ×1 at 0.0226 0.1418 0.0433
O ×1 at 0.4584 0.2144 0.9143
O ×1 at 0.8940 0.2792 0.7841
O ×1 at 0.3373 0.3726 0.6722
O ×1 at 0.7798 0.4638 0.5535
O ×1 at 0.2263 0.5328 0.4462
O ×1 at 0.6781 0.6263 0.3291
O ×1 at 0.1044 0.7225 0.2165
O ×1 at 0.5439 0.8024 0.0913
O ×1 at 0.9836 0.8570 0.9679
O ×1 at 0.6605 0.8947 0.3313
O ×1 at 0.4269 0.9248 0.8523
O ×1 at 0.1283 0.0205 0.2570
Volume 571.3 Å³ per formula unit, formation energy −1.197 eV/atom

Relaxed crystal structures (±5 kJ/mol per atom)

LiMg14Zr
Space group P-6m2 (No. 187), 16 atoms in the conventional cell
Cell: a = 6.393 Å, c = 10.100 Å
Li ×1 at 0.6667 0.3333 0.5000; neighbours 12 Mg at 3.10–3.20 Å
Mg ×3 at 0.6739 0.8370 0.0000; neighbours 10 Mg at 3.11–3.27 Å, 2 Zr at 3.20 Å
Mg ×3 at 0.6663 0.8332 0.5000; neighbours 10 Mg at 3.14–3.20 Å, 2 Li at 3.20 Å
Mg ×6 at 0.8293 0.1707 0.2496; neighbours 1 Zr at 3.10 Å, 1 Li at 3.10 Å, 10 Mg at 3.12–3.27 Å
Mg ×2 at 0.3333 0.6667 0.2445; neighbours 12 Mg at 3.11–3.20 Å
Zr ×1 at 0.6667 0.3333 0.0000; neighbours 12 Mg at 3.10–3.20 Å
Volume 357.5 Å³ per formula unit, formation energy 17 kJ/mol
Same arrangement of atoms: Mg14HfSn, Mg14CeZn, BaMg14Nb, Mg14YFe

---

GeCN2
Space group P6_3/mmc (No. 194), 8 atoms in the conventional cell
Cell: a = 3.562 Å, c = 9.745 Å
Ge ×2 at 0.0000 0.0000 0.0000
C ×2 at 0.6667 0.3333 0.2500; neighbours 2 N at 1.23 Å
N ×4 at 0.6667 0.3333 0.1235; neighbours 1 C at 1.23 Å
Volume 53.5 Å³ per formula unit, formation energy 186 kJ/mol

---

Ho2SO2
Space group P-3m1 (No. 164), 5 atoms in the conventional cell
Cell: a = 3.759 Å, c = 6.538 Å
Ho ×2 at 0.6667 0.3333 0.7182; neighbours 4 O at 2.25–2.27 Å, 3 S at 2.85 Å
S ×1 at 0.0000 0.0000 0.0000; neighbours 6 Ho at 2.85 Å
O ×2 at 0.6667 0.3333 0.3703; neighbours 4 Ho at 2.25–2.27 Å
Volume 80.0 Å³ per formula unit, formation energy -1709 kJ/mol
Same arrangement of atoms: Cr2N2S, U2PN2, Dy2SO2, La2SO2

---

Li19Mn5N9
Space group C2 (No. 5), 66 atoms in the conventional cell
Cell: a = 13.383 Å, b = 6.318 Å, c = 11.563 Å, β = 125.25 °
Li ×4 at 0.1332 0.1342 0.9212; neighbours 3 N at 2.04–2.34 Å
Li ×4 at 0.3200 0.3166 0.8801; neighbours 2 N at 1.97 Å
Li ×4 at 0.0018 0.7353 0.8321; neighbours 3 N at 2.04–2.36 Å
Li ×4 at 0.1250 0.1356 0.5814; neighbours 3 N at 2.00–2.45 Å
Li ×4 at 0.1655 0.4995 0.9420; neighbours 3 N at 2.00–2.03 Å
Li ×4 at 0.3361 0.0041 0.7240; neighbours 3 N at 2.00–2.06 Å
Li ×2 at 0.0000 0.7096 0.5000; neighbours 3 N at 2.10–2.16 Å
Li ×4 at 0.3715 0.6303 0.7455; neighbours 3 N at 2.03–2.40 Å
Li ×4 at 0.1661 0.4918 0.6124; neighbours 3 N at 1.98–2.07 Å
Li ×4 at 0.9956 0.3662 0.6645; neighbours 2 N at 1.94 Å
Mn ×4 at 0.1930 0.8189 0.7947; neighbours 2 N at 1.89–1.92 Å
Mn ×4 at 0.8112 0.8171 0.5406; neighbours 2 N at 1.89–1.93 Å
Mn ×2 at 0.0000 0.3586 0.0000; neighbours 2 N at 1.91 Å
N ×4 at 0.3219 0.3204 0.7112; neighbours 1 Mn at 1.89 Å, 6 Li at 1.97–2.45 Å
N ×4 at 0.1816 0.8196 0.9502; neighbours 1 Mn at 1.89 Å, 6 Li at 1.97–2.34 Å
N ×4 at 0.0007 0.3624 0.8355; neighbours 1 Mn at 1.91 Å, 6 Li at 1.94–2.36 Å
N ×4 at 0.8188 0.8191 0.3790; neighbours 2 Mn at 1.92 Å, 5 Li at 2.06–2.40 Å
N ×2 at 0.0000 0.3678 0.5000; neighbours 7 Li at 1.94–2.16 Å
Volume 399.2 Å³ per formula unit, formation energy -1309 kJ/mol

---

Ba2Cu3LuO6
Space group P4/mmm (No. 123), 12 atoms in the conventional cell
Cell: a = 3.823 Å, c = 11.775 Å
Ba ×2 at 0.5000 0.5000 0.1970; neighbours 8 O at 2.75–2.90 Å
Lu ×1 at 0.5000 0.5000 0.5000; neighbours 8 O at 2.36 Å
Cu ×1 at 0.0000 0.0000 0.0000; neighbours 2 O at 1.81 Å
Cu ×2 at 0.0000 0.0000 0.3648; neighbours 4 O at 1.92 Å
O ×4 at 0.5000 0.0000 0.6178; neighbours 2 Cu at 1.92 Å, 2 Lu at 2.36 Å, 2 Ba at 2.90 Å
O ×2 at 0.0000 0.0000 0.1535; neighbours 1 Cu at 1.81 Å, 4 Ba at 2.75 Å
Volume 172.1 Å³ per formula unit, formation energy -2549 kJ/mol

---

LiMn3Al2H6O12
Space group P1 (No. 1), 48 atoms in the conventional cell
Cell: a = 5.816 Å, b = 7.665 Å, c = 9.614 Å, α = 82.40 °, β = 80.78 °, γ = 78.48 °
Li ×1 at 0.8427 0.6544 0.9989; neighbours 6 O at 1.92–2.10 Å
Li ×1 at 0.1555 0.3447 0.0022; neighbours 6 O at 1.92–2.10 Å
Mn ×1 at 0.6639 0.8340 0.4971; neighbours 6 O at 1.88–1.94 Å
Mn ×1 at 0.8338 0.1668 0.5003; neighbours 6 O at 1.93–2.12 Å
Mn ×1 at 0.1645 0.8343 0.4995; neighbours 6 O at 1.91–1.95 Å
Mn ×1 at 0.0045 0.4997 0.5023; neighbours 6 O at 1.87–1.95 Å
Mn ×1 at 0.3336 0.1673 0.5003; neighbours 6 O at 1.89–1.94 Å
Mn ×1 at 0.5037 0.4997 0.5002; neighbours 6 O at 1.90–1.94 Å
Al ×1 at 0.6682 0.3393 0.0025; neighbours 6 O at 1.79–2.02 Å
Al ×1 at 0.9991 1.0000 0.0001; neighbours 6 O at 1.86–1.95 Å
Al ×1 at 0.4998 1.0000 0.9994; neighbours 6 O at 1.86–1.93 Å
Al ×1 at 0.3308 0.6598 0.9976; neighbours 6 O at 1.79–2.02 Å
H ×1 at 0.8236 0.9205 0.7964; neighbours 1 O at 0.97 Å
H ×1 at 0.6686 0.0787 0.2106; neighbours 1 O at 0.99 Å
H ×1 at 0.9826 0.2435 0.7973; neighbours 1 O at 0.97 Å
H ×1 at 0.8191 0.4141 0.2095; neighbours 1 O at 0.96 Å
H ×1 at 0.3235 0.9177 0.7892; neighbours 1 O at 0.98 Å
H ×1 at 0.1799 0.5873 0.7913; neighbours 1 O at 0.96 Å
H ×1 at 0.1779 0.0764 0.2034; neighbours 1 O at 0.97 Å
H ×1 at 0.0259 0.7611 0.2034; neighbours 1 O at 0.97 Å
H ×1 at 0.5019 0.2451 0.8009; neighbours 1 O at 0.97 Å
H ×1 at 0.3552 0.4277 0.2085; neighbours 1 O at 0.97 Å
H ×1 at 0.6453 0.5720 0.7915; neighbours 1 O at 0.97 Å
H ×1 at 0.4954 0.7555 0.1984; neighbours 1 O at 0.97 Å
O ×1 at 0.6996 0.5982 0.6017; neighbours 3 Mn at 1.93 Å
O ×1 at 0.8619 0.9266 0.6008; neighbours 3 Mn at 1.92–1.95 Å
O ×1 at 0.7975 0.9174 0.8988; neighbours 1 H at 0.97 Å, 2 Al at 1.88 Å, 1 Li at 2.10 Å
O ×1 at 0.6955 0.0909 0.1062; neighbours 1 H at 0.99 Å, 3 Al at 1.93–2.02 Å
O ×1 at 0.0534 0.2753 0.6087; neighbours 3 Mn at 1.87–2.12 Å
O ×1 at 0.9522 0.2265 0.9001; neighbours 1 H at 0.97 Å, 2 Al at 1.86–1.89 Å, 1 Li at 2.05 Å
O ×1 at 0.8049 0.4068 0.4017; neighbours 3 Mn at 1.90–1.94 Å
O ×1 at 0.8484 0.4157 0.1082; neighbours 1 H at 0.96 Å, 1 Al at 1.79 Å, 2 Li at 1.92–1.98 Å
O ×1 at 0.3027 0.9084 0.8929; neighbours 1 H at 0.98 Å, 3 Al at 1.93–2.02 Å
O ×1 at 0.1496 0.5838 0.8926; neighbours 1 H at 0.96 Å, 1 Al at 1.79 Å, 2 Li at 1.92–1.99 Å
O ×1 at 0.2023 0.6005 0.5993; neighbours 3 Mn at 1.91–1.92 Å
O ×1 at 0.3634 0.9311 0.6036; neighbours 3 Mn at 1.94 Å
O ×1 at 0.9683 0.7367 0.3971; neighbours 3 Mn at 1.93–1.95 Å
O ×1 at 0.0466 0.7731 0.1007; neighbours 1 H at 0.97 Å, 2 Al at 1.87–1.90 Å, 1 Li at 2.06 Å
O ×1 at 0.2023 0.0814 0.1010; neighbours 1 H at 0.97 Å, 2 Al at 1.88 Å, 1 Li at 2.10 Å
O ×1 at 0.1367 0.0698 0.3993; neighbours 3 Mn at 1.92 Å
O ×1 at 0.4841 0.2281 0.9034; neighbours 1 H at 0.97 Å, 2 Al at 1.86–1.92 Å, 1 Li at 2.08 Å
O ×1 at 0.5313 0.2639 0.6013; neighbours 3 Mn at 1.92 Å
O ×1 at 0.3780 0.4387 0.1059; neighbours 1 H at 0.97 Å, 2 Al at 1.86–1.89 Å, 1 Li at 2.04 Å
O ×1 at 0.3052 0.4026 0.3978; neighbours 3 Mn at 1.93 Å
O ×1 at 0.6208 0.5606 0.8941; neighbours 1 H at 0.97 Å, 2 Al at 1.86–1.89 Å, 1 Li at 2.04 Å
O ×1 at 0.6151 0.0586 0.3905; neighbours 3 Mn at 1.88–2.12 Å
O ×1 at 0.5143 0.7717 0.0958; neighbours 1 H at 0.97 Å, 2 Al at 1.86–1.92 Å, 1 Li at 2.07 Å
O ×1 at 0.4669 0.7339 0.3974; neighbours 3 Mn at 1.92–1.94 Å
Volume 206.1 Å³ per formula unit, formation energy -4623 kJ/mol

---

Nb2N
Space group P-3m1 (No. 164), 3 atoms in the conventional cell
Cell: a = 3.103 Å, c = 4.857 Å
Nb ×2 at 0.6667 0.3333 0.7500; neighbours 3 N at 2.16 Å
N ×1 at 0.0000 0.0000 0.0000; neighbours 6 Nb at 2.16 Å
Volume 40.5 Å³ per formula unit, formation energy -253 kJ/mol
Same arrangement of atoms: TiBr2, FeBr2, CdI2, VBr2

---

Ba2NiTeO6
Space group R-3m (No. 166), 60 atoms in the conventional cell
Cell: a = 5.774 Å, c = 28.479 Å
Ba ×6 at 0.0000 0.0000 0.7157; neighbours 12 O at 2.83–3.08 Å
Ba ×6 at 0.0000 0.0000 0.8739; neighbours 12 O at 2.89–2.94 Å
Ni ×6 at 0.6667 0.3333 0.7397; neighbours 6 O at 2.02–2.14 Å
Te ×3 at 0.6667 0.3333 0.8333; neighbours 6 O at 1.92 Å
Te ×3 at 0.0000 0.0000 0.0000; neighbours 6 O at 1.91 Å
O ×18 at 0.4890 0.9781 0.7058; neighbours 1 Te at 1.91 Å, 1 Ni at 2.02 Å, 4 Ba at 2.90–3.08 Å
O ×18 at 0.5138 0.0276 0.8742; neighbours 1 Te at 1.92 Å, 1 Ni at 2.14 Å, 4 Ba at 2.83–2.94 Å
Volume 137.0 Å³ per formula unit, formation energy -2140 kJ/mol
Same arrangement of atoms: Cs2NaGaF6, Rb2LiGaF6, Cs2NaFeF6, Cs2LiScCl6